# Crystal structure (calculated, ±0.03 eV per atom)

NaCd3Rh8O16
Space group Pm (No. 6), 28 atoms in the conventional cell
Cell: a = 9.071 Å, b = 3.040 Å, c = 10.725 Å, β = 90.04 °
Na ×1 at 0.7320 0.0000 0.1580
Cd ×1 at 0.2364 0.0000 0.3373
Cd ×1 at 0.2654 0.5000 0.8384
Cd ×1 at 0.7653 0.5000 0.6640
Rh ×1 at 0.0925 0.0000 0.5969
Rh ×1 at 0.5932 0.0000 0.9028
Rh ×1 at 0.9056 0.5000 0.3997
Rh ×1 at 0.4094 0.5000 0.0979
Rh ×1 at 0.0471 0.0000 0.1184
Rh ×1 at 0.5542 0.0000 0.3822
Rh ×1 at 0.9490 0.5000 0.8856
Rh ×1 at 0.4483 0.5000 0.6156
O ×1 at 0.0892 0.0000 0.9332
O ×1 at 0.5890 0.0000 0.5686
O ×1 at 0.9110 0.5000 0.0710
O ×1 at 0.4099 0.5000 0.4280
O ×1 at 0.9586 0.0000 0.2900
O ×1 at 0.4501 0.0000 0.2141
O ×1 at 0.0508 0.5000 0.7134
O ×1 at 0.5518 0.5000 0.7844
O ×1 at 0.3053 0.0000 0.6653
O ×1 at 0.8066 0.0000 0.8358
O ×1 at 0.6920 0.5000 0.3408
O ×1 at 0.1928 0.5000 0.1671
O ×1 at 0.3844 0.0000 0.9666
O ×1 at 0.8827 0.0000 0.5308
O ×1 at 0.6139 0.5000 0.0273
O ×1 at 0.1135 0.5000 0.4668
Volume 295.8 Å³ per formula unit, formation energy -29.06 eV per formula unit


# Crystal structures (±1.2 kcal/mol per atom)

BeZnO3
Space group Cm (No. 8), 10 atoms in the conventional cell
Cell: a = 6.363 Å, b = 2.917 Å, c = 4.850 Å, β = 96.75 °
Be ×2 at 0.3665 0.5000 0.6038; neighbours 4 O at 1.57–1.67 Å
Zn ×2 at 0.1589 0.0000 0.0555; neighbours 5 O at 2.02–2.13 Å
O ×2 at 0.4788 0.0000 0.5425; neighbours 1 O at 1.45 Å, 2 Be at 1.67 Å
O ×2 at 0.1527 0.5000 0.3750; neighbours 1 O at 1.45 Å, 1 Be at 1.65 Å, 2 Zn at 2.13 Å
O ×2 at 0.3437 0.5000 0.9231; neighbours 1 Be at 1.57 Å, 3 Zn at 2.02 Å
Volume 44.7 Å³ per formula unit, formation energy -199 kcal/mol

---

Li2AgIn
Space group F-43m (No. 216), 16 atoms in the conventional cell
Cell: a = 6.481 Å
Li ×4 at 0.7500 0.2500 0.7500; neighbours 4 In at 2.81 Å, 4 Li at 2.81 Å, 6 Ag at 3.24 Å
Li ×4 at 0.5000 0.0000 0.0000; neighbours 4 Li at 2.81 Å, 4 Ag at 2.81 Å, 6 In at 3.24 Å
In ×4 at 0.5000 0.5000 0.0000; neighbours 4 Ag at 2.81 Å, 10 Li at 2.81–3.24 Å
Ag ×4 at 0.7500 0.2500 0.2500; neighbours 10 Li at 2.81–3.24 Å, 4 In at 2.81 Å
Volume 68.1 Å³ per formula unit, formation energy -27 kcal/mol
Same arrangement of atoms: TaCoSn2, Ti2FeSi, W2FePb, VFe2Al

---

TbHg2
Space group P6/mmm (No. 191), 3 atoms in the conventional cell
Cell: a = 4.828 Å, c = 3.419 Å
Tb ×1 at 0.0000 0.0000 0.5000; neighbours 12 Hg at 3.27 Å, 8 Tb at 3.42–4.83 Å
Hg ×2 at 0.3333 0.6667 0.0000; neighbours 3 Hg at 2.79 Å, 6 Tb at 3.27 Å
Volume 69.0 Å³ per formula unit, formation energy -42 kcal/mol

---

SmAuSb2
Space group P4/nmm (No. 129), 8 atoms in the conventional cell, origin choice 2
Cell: a = 4.349 Å, c = 10.057 Å
Sm ×2 at 0.7500 0.7500 0.7544; neighbours 8 Sb at 3.16–3.29 Å, 4 Au at 3.36 Å, 4 Sm at 4.35 Å
Sb ×2 at 0.2500 0.7500 0.0000; neighbours 4 Sb at 3.08 Å, 4 Sm at 3.29 Å
Sb ×2 at 0.7500 0.7500 0.3192; neighbours 4 Au at 2.83 Å, 4 Sm at 3.16 Å
Au ×2 at 0.2500 0.7500 0.5000; neighbours 4 Sb at 2.83 Å, 4 Au at 3.08 Å, 4 Sm at 3.36 Å
Volume 95.1 Å³ per formula unit, formation energy -75 kcal/mol
Same arrangement of atoms: LuCuSb2, YZnSn2, PrAuSb2, SmFeSb2